## Relaxed crystal structures (calculated, from a machine-learned potential, ±0.7 kcal/mol per atom)

### Na9Fe2O7
Space group Pca2_1 (No. 29), 72 atoms in the conventional cell
Cell: a = 9.411 Å, b = 9.884 Å, c = 10.299 Å
Na ×4 at 0.0717 0.3340 0.2507; neighbours 5 O at 2.28–2.72 Å
Na ×4 at 0.4231 0.9531 0.4709; neighbours 4 O at 2.22–2.65 Å
Na ×4 at 0.5132 0.7417 0.9883; neighbours 6 O at 2.39–2.61 Å
Na ×4 at 0.0139 0.8397 0.2399; neighbours 5 O at 2.29–2.85 Å
Na ×4 at 0.2122 0.2276 0.5550; neighbours 5 O at 2.34–2.89 Å
Na ×4 at 0.9116 0.5143 0.0234; neighbours 5 O at 2.28–2.56 Å
Na ×4 at 0.2785 0.7162 0.3874; neighbours 4 O at 2.30–2.41 Å
Na ×4 at 0.3476 0.4412 0.3282; neighbours 5 O at 2.28–2.77 Å
Na ×4 at 0.3424 0.8915 0.1296; neighbours 3 O at 2.27–2.32 Å
Fe ×4 at 0.1869 0.0683 0.3027; neighbours 3 O at 1.84–1.86 Å
Fe ×4 at 0.1596 0.6022 0.1474; neighbours 4 O at 1.88–1.92 Å
O ×4 at 0.3018 0.2148 0.3353; neighbours 1 Fe at 1.84 Å, 6 Na at 2.28–2.89 Å
O ×4 at 0.3467 0.6658 0.1676; neighbours 1 Fe at 1.88 Å, 6 Na at 2.27–2.77 Å
O ×4 at 0.0421 0.7233 0.0482; neighbours 1 Fe at 1.92 Å, 5 Na at 2.30–2.44 Å
O ×4 at 0.1604 0.9181 0.4092; neighbours 1 Fe at 1.86 Å, 6 Na at 2.29–2.65 Å
O ×4 at 0.0941 0.5742 0.3192; neighbours 1 Fe at 1.89 Å, 7 Na at 2.28–2.85 Å
O ×4 at 0.0861 0.0802 0.1484; neighbours 1 Fe at 1.85 Å, 6 Na at 2.22–2.72 Å
O ×4 at 0.1674 0.4348 0.0611; neighbours 1 Fe at 1.88 Å, 6 Na at 2.34–2.56 Å
Volume 239.5 Å³ per formula unit, formation energy -660 kcal/mol

### Na4FeO5
Space group P-1 (No. 2), 40 atoms in the conventional cell
Cell: a = 5.540 Å, b = 9.769 Å, c = 9.909 Å, α = 113.15 °, β = 94.72 °, γ = 97.04 °
Na ×2 at 0.5164 0.0992 0.9085; neighbours 6 O at 2.30–2.37 Å
Na ×2 at 0.0085 0.1972 0.8067; neighbours 6 O at 2.26–2.66 Å
Na ×2 at 0.7388 0.0575 0.4481; neighbours 6 O at 2.34–2.91 Å
Na ×2 at 0.2736 0.1561 0.3557; neighbours 6 O at 2.34–2.64 Å
Na ×1 at 0.0000 0.0000 0.0000; neighbours 6 O at 2.26–2.79 Å
Na ×2 at 0.0032 0.4059 0.6090; neighbours 6 O at 2.27–2.47 Å
Na ×2 at 0.2338 0.5420 0.9341; neighbours 6 O at 2.36–2.47 Å
Na ×2 at 0.7256 0.6428 0.8465; neighbours 6 O at 2.29–2.51 Å
Na ×1 at 0.5000 0.5000 0.5000; neighbours 6 O at 2.37–2.71 Å
Fe ×2 at 0.5204 0.2909 0.7407; neighbours 5 O at 1.74–1.87 Å
Fe ×2 at 0.7780 0.2139 0.2298; neighbours 5 O at 1.75–1.85 Å
O ×2 at 0.6200 0.1120 0.6857; neighbours 1 Fe at 1.79 Å, 5 Na at 2.26–2.64 Å
O ×2 at 0.8704 0.0461 0.2214; neighbours 1 Fe at 1.75 Å, 5 Na at 2.26–2.46 Å
O ×2 at 0.4024 0.3160 0.9046; neighbours 1 Fe at 1.74 Å, 5 Na at 2.28–2.51 Å
O ×2 at 0.2314 0.2024 0.6052; neighbours 1 Fe at 1.87 Å, 5 Na at 2.37–2.91 Å
O ×2 at 0.8172 0.4014 0.8157; neighbours 1 Fe at 1.78 Å, 5 Na at 2.35–2.47 Å
O ×2 at 0.6940 0.2843 0.4171; neighbours 1 Fe at 1.83 Å, 4 Na at 2.27–2.41 Å
O ×2 at 0.4634 0.1537 0.1526; neighbours 1 Fe at 1.77 Å, 5 Na at 2.32–2.79 Å
O ×2 at 0.8792 0.2291 0.0691; neighbours 1 Fe at 1.79 Å, 5 Na at 2.27–2.66 Å
O ×2 at 0.4064 0.4429 0.7037; neighbours 1 Fe at 1.83 Å, 4 Na at 2.28–2.43 Å
O ×2 at 0.0499 0.3486 0.3520; neighbours 1 Fe at 1.85 Å, 5 Na at 2.34–2.71 Å
Volume 121.1 Å³ per formula unit, formation energy -336 kcal/mol

### Na5FeO4
Space group Pbca (No. 61), 80 atoms in the conventional cell
Cell: a = 10.161 Å, b = 10.553 Å, c = 10.437 Å
Na ×8 at 0.3570 0.9011 0.8828; neighbours 4 O at 2.26–2.43 Å
Na ×8 at 0.6693 0.8843 0.3937; neighbours 4 O at 2.27–2.45 Å
Na ×8 at 0.1391 0.8840 0.6520; neighbours 4 O at 2.30–2.40 Å
Na ×8 at 0.4163 0.8572 0.6213; neighbours 4 O at 2.25–2.33 Å
Na ×8 at 0.1027 0.8361 0.3790; neighbours 4 O at 2.32–2.35 Å
Fe ×8 at 0.3866 0.8696 0.3530; neighbours 4 O at 1.90–1.92 Å
O ×8 at 0.9988 0.9785 0.2425; neighbours 1 Fe at 1.90 Å, 5 Na at 2.30–2.45 Å
O ×8 at 0.2730 0.9503 0.4747; neighbours 1 Fe at 1.92 Å, 5 Na at 2.26–2.40 Å
O ×8 at 0.4975 0.7570 0.4482; neighbours 1 Fe at 1.92 Å, 5 Na at 2.25–2.32 Å
O ×8 at 0.2785 0.7606 0.2535; neighbours 1 Fe at 1.90 Å, 5 Na at 2.30–2.35 Å
Volume 139.9 Å³ per formula unit, formation energy -379 kcal/mol